# Lowest-energy products of mixtures of solids, 0 K (computed, from a machine-learned potential)

CsF + Rh: no products of lower energy found
SiSe2 + GeSe2: no products of lower energy found
ThS2 + Co: no products of lower energy found


RbBr + PdBr2: no products of lower energy found

MoO3 + 2 Sm = Mo + Sm2O3
Formation energies (kcal/mol): MoO3 -180; Sm 0; Mo 0; Sm2O3 -434.
ΔE = 1×(0) + 1×(-434) − 1×(-180) − 2×(0) = -254 ± 3 kcal/mol

SiI4 + RbI: no products of lower energy found

ErN + Be3N2: no products of lower energy found